# Mixtures of solids and their lowest-energy products at 0 K (calculated)

UCl6 + 2 Tl -> 2 TlCl + UCl4
Formation energies (kJ/mol): UCl6 -1093; Tl 0; TlCl -203; UCl4 -1032.
ΔE = 2×(-203) + 1×(-1032) − 1×(-1093) − 2×(0) = -345 ± 17 kJ/mol

Nd2Te3 + La2Te3: no products of lower energy found

Ga2O3 + Ta2O5: no products of lower energy found

Cs2S + CdS: no products of lower energy found

3 PtI2 + 2 Er -> 3 Pt + 2 ErI3
Formation energies (kJ/mol): PtI2 -33.5; Er 0.0; Pt 0.0; ErI3 -581.1.
ΔE = 3×(0.0) + 2×(-581.1) − 3×(-33.5) − 2×(0.0) ≈ -1062 ± 20 kJ/mol

La2O3 + 2 Sc -> 2 La + Sc2O3
Formation energies (kJ/mol): La2O3 -1792; Sc 0; La 0; Sc2O3 -1923.
ΔE = 2×(0) + 1×(-1923) − 1×(-1792) − 2×(0) = -131 ± 13 kJ/mol

PtI4 + BaI2: no products of lower energy found

6 PtS + 5 Hf -> 2 HfPt3 + 3 HfS2
Formation energies (kJ/mol): PtS -79.1; Hf 0.0; HfPt3 -426.6; HfS2 -515.1.
ΔE = 2×(-426.6) + 3×(-515.1) − 6×(-79.1) − 5×(0.0) ≈ -1924 ± 60 kJ/mol

EuO + Yb2O3: no products of lower energy found

EuF3 + W: no products of lower energy found

# U–Cl compounds (±0.9 kcal/mol per atom of the compound)

| compound | Cl per U | formation energy per U (kcal/mol) | formation energy per Cl (kcal/mol) |
| --- | --- | --- | --- |
| UCl3 | 3.00 | -211 | -70 |
| UCl4 | 4.00 | -247 | -62 |
| UCl5 | 5.00 | -254 | -51 |
| UCl6 | 6.00 | -261 | -44 |

2 UCl3 + Cl2 -> 2 UCl4: -71 ± 5 kcal/mol, or -35 per Cl
2 UCl4 + Cl2 → 2 UCl5: -14 ± 5 kcal/mol, or -7 per Cl

# Mixtures of solids and their lowest-energy products at 0 K

UCl6 + SiCl4: no products of lower energy found

PaBr5 + IrBr3: no products of lower energy found

PaCl5 + AsCl3: no products of lower energy found

Gd2Se3 + Tm = 2 GdSe + TmSe
Formation energies (kcal/mol): Gd2Se3 -250; Tm 0; GdSe -95; TmSe -93.
ΔE = 2×(-95) + 1×(-93) − 1×(-250) − 1×(0) = -33 ± 5 kcal/mol